## Relaxed crystal structures (computed, ±3 kJ/mol per atom)

K2MgCu2O4
Space group C2/m (No. 12), 18 atoms in the conventional cell
Cell: a = 12.211 Å, b = 3.195 Å, c = 7.068 Å, β = 99.17 °
K ×4 at 0.2371 0.5000 0.7474; neighbours 6 O at 2.66–2.89 Å
Mg ×2 at 0.5000 0.0000 0.0000; neighbours 4 O at 2.09 Å
Cu ×4 at 0.4901 0.5000 0.3260; neighbours 3 O at 1.78–1.91 Å, 1 Cu at 2.43 Å
O ×4 at 0.0921 0.0000 0.9189; neighbours 1 Cu at 1.86 Å, 2 Mg at 2.09 Å, 3 K at 2.80–2.89 Å
O ×4 at 0.1137 0.0000 0.4988; neighbours 2 Cu at 1.78–1.91 Å, 3 K at 2.66–2.71 Å
Volume 136.1 Å³ per formula unit, formation energy -1131 kJ/mol

K6MgCuSi2O8
Space group P1 (No. 1), 18 atoms in the conventional cell
Cell: a = 6.750 Å, b = 7.250 Å, c = 7.401 Å, α = 87.59 °, β = 82.53 °, γ = 65.52 °
K ×1 at 0.1897 0.3713 0.8560; neighbours 6 O at 2.65–3.25 Å
K ×1 at 0.7011 0.2512 0.9566; neighbours 5 O at 2.62–2.97 Å
K ×1 at 0.2571 0.6263 0.4183; neighbours 4 O at 2.53–3.02 Å
K ×1 at 0.7626 0.1179 0.3834; neighbours 6 O at 2.66–3.51 Å
K ×1 at 0.2694 0.8640 0.9754; neighbours 5 O at 2.57–2.89 Å
K ×1 at 0.7801 0.6712 0.1800; neighbours 6 O at 2.68–3.45 Å
Mg ×1 at 0.7986 0.5149 0.5850; neighbours 3 O at 1.89–2.00 Å
Cu ×1 at 0.4137 0.9812 0.5522; neighbours 2 O at 1.87 Å
Si ×1 at 0.1976 0.2135 0.2788; neighbours 4 O at 1.63–1.68 Å
Si ×1 at 0.7572 0.8212 0.7698; neighbours 4 O at 1.60–1.67 Å
O ×1 at 0.3523 0.3263 0.1935; neighbours 1 Si at 1.63 Å, 4 K at 2.60–3.05 Å
O ×1 at 0.0191 0.2308 0.1429; neighbours 1 Si at 1.63 Å, 5 K at 2.65–2.93 Å
O ×1 at 0.9106 0.8579 0.8995; neighbours 1 Si at 1.60 Å, 4 K at 2.57–3.25 Å
O ×1 at 0.3452 0.9669 0.3176; neighbours 1 Si at 1.68 Å, 1 Cu at 1.87 Å, 4 K at 2.82–3.51 Å
O ×1 at 0.7205 0.6143 0.8397; neighbours 1 Si at 1.67 Å, 1 Mg at 1.97 Å, 4 K at 2.68–2.93 Å
O ×1 at 0.5176 0.0163 0.7663; neighbours 1 Si at 1.65 Å, 1 Cu at 1.88 Å, 4 K at 2.65–3.31 Å
O ×1 at 0.0685 0.3132 0.4805; neighbours 1 Si at 1.66 Å, 1 Mg at 1.89 Å, 4 K at 3.02–3.45 Å
O ×1 at 0.8591 0.7623 0.5544; neighbours 1 Si at 1.65 Å, 1 Mg at 2.00 Å, 3 K at 2.53–3.04 Å
Volume 326.8 Å³ per formula unit, formation energy -3755 kJ/mol

KMg2Cu2V3O12
Space group C2/c (No. 15), 80 atoms in the conventional cell
Cell: a = 12.073 Å, b = 12.601 Å, c = 6.957 Å, β = 112.74 °
K ×4 at 0.5000 0.4907 0.7500; neighbours 12 O at 2.61–3.52 Å
Mg ×8 at 0.7865 0.8395 0.3756; neighbours 6 O at 2.03–2.16 Å
V ×8 at 0.2338 0.1198 0.1183; neighbours 4 O at 1.67–1.75 Å
V ×4 at 0.5000 0.7856 0.2500; neighbours 4 O at 1.70–1.75 Å, 1 Cu at 2.64 Å
Cu ×4 at 0.5000 0.2321 0.2500; neighbours 6 O at 1.98–2.32 Å
Cu ×4 at 0.5000 0.0046 0.7500; neighbours 4 O at 1.91–1.94 Å, 1 V at 2.64 Å
O ×8 at 0.6123 0.8897 0.8290; neighbours 1 V at 1.75 Å, 2 Cu at 1.91–1.98 Å
O ×8 at 0.4617 0.7088 0.0335; neighbours 1 V at 1.70 Å, 1 Mg at 2.06 Å, 1 Cu at 2.32 Å, 2 K at 2.87–3.52 Å
O ×8 at 0.7817 0.1862 0.1798; neighbours 1 V at 1.71 Å, 2 Mg at 2.08–2.16 Å, 1 K at 3.34 Å
O ×8 at 0.3475 0.6745 0.6260; neighbours 1 V at 1.74 Å, 1 Cu at 2.07 Å, 1 Mg at 2.14 Å, 1 K at 2.88 Å
O ×8 at 0.8209 0.0024 0.8875; neighbours 1 V at 1.67 Å, 1 Mg at 2.03 Å, 2 K at 2.61–2.69 Å
O ×8 at 0.6095 0.8796 0.2666; neighbours 1 V at 1.75 Å, 1 Cu at 1.94 Å, 1 Mg at 2.04 Å
Volume 244.0 Å³ per formula unit, formation energy -4357 kJ/mol

KMgCu4V3O13
Space group P2_1/m (No. 11), 44 atoms in the conventional cell
Cell: a = 8.285 Å, b = 5.975 Å, c = 10.718 Å, β = 98.30 °
K ×2 at 0.9861 0.2500 0.1011; neighbours 10 O at 2.77–3.12 Å
Mg ×2 at 0.3078 0.7500 0.1429; neighbours 6 O at 2.02–2.25 Å
V ×2 at 0.3673 0.2500 0.0033; neighbours 4 O at 1.67–1.89 Å
V ×2 at 0.6813 0.7500 0.6254; neighbours 4 O at 1.66–1.78 Å
V ×2 at 0.0297 0.2500 0.7132; neighbours 4 O at 1.66–1.75 Å
Cu ×4 at 0.6057 0.0014 0.2687; neighbours 5 O at 1.92–2.25 Å
Cu ×2 at 0.1089 0.7500 0.6054; neighbours 5 O at 1.92–2.04 Å
Cu ×2 at 0.6443 0.2500 0.5591; neighbours 5 O at 1.92–2.13 Å
O ×2 at 0.1155 0.7500 0.4223; neighbours 1 V at 1.75 Å, 2 Cu at 1.97 Å
O ×2 at 0.3436 0.7500 0.6187; neighbours 4 Cu at 1.92 Å
O ×2 at 0.5925 0.7500 0.4713; neighbours 1 V at 1.71 Å, 1 Cu at 1.94 Å
O ×2 at 0.9304 0.2500 0.8371; neighbours 1 V at 1.66 Å, 1 Mg at 2.02 Å, 3 K at 2.80–3.12 Å
O ×4 at 0.8456 0.9821 0.2762; neighbours 1 V at 1.72 Å, 2 Cu at 1.98–2.04 Å, 1 K at 2.84 Å
O ×2 at 0.1185 0.2500 0.3759; neighbours 1 V at 1.66 Å, 1 Cu at 1.92 Å, 1 K at 2.99 Å
O ×2 at 0.4424 0.2500 0.8447; neighbours 1 V at 1.89 Å, 2 Cu at 1.94 Å, 1 Mg at 2.05 Å
O ×4 at 0.7437 0.9799 0.9748; neighbours 1 V at 1.69 Å, 1 Mg at 2.06 Å, 2 K at 2.77–2.84 Å
O ×2 at 0.4680 0.7500 0.8872; neighbours 1 V at 1.67 Å, 2 Cu at 2.25 Å
O ×4 at 0.6309 0.4989 0.7000; neighbours 1 V at 1.78 Å, 2 Cu at 2.04–2.13 Å, 1 Mg at 2.25 Å
Volume 262.5 Å³ per formula unit, formation energy -4063 kJ/mol

K4MgCu2V2S8
Space group C2 (No. 5), 34 atoms in the conventional cell
Cell: a = 5.586 Å, b = 22.514 Å, c = 6.897 Å, β = 111.66 °
K ×2 at 0.5000 0.2172 0.0000; neighbours 8 S at 3.34–3.52 Å
K ×2 at 0.0000 0.9495 0.5000; neighbours 8 S at 3.13–3.60 Å
K ×2 at 0.0000 0.0785 0.0000; neighbours 8 S at 3.26–3.60 Å
K ×2 at 0.5000 0.8245 0.5000; neighbours 8 S at 3.30–3.50 Å
Mg ×2 at 0.5000 0.0241 0.5000; neighbours 4 S at 2.41–2.44 Å
V ×2 at 0.0000 0.1501 0.5000; neighbours 4 S at 2.17–2.27 Å
V ×2 at 0.0000 0.8953 0.0000; neighbours 4 S at 2.17–2.28 Å
Cu ×2 at 0.5000 0.9023 0.0000; neighbours 4 S at 2.34 Å
Cu ×2 at 0.5000 0.1514 0.5000; neighbours 4 S at 2.32–2.40 Å
S ×4 at 0.1332 0.2024 0.2948; neighbours 1 V at 2.17 Å, 1 Cu at 2.32 Å, 4 K at 3.30–3.39 Å
S ×4 at 0.8483 0.8420 0.1896; neighbours 1 V at 2.17 Å, 1 Cu at 2.34 Å, 4 K at 3.13–3.50 Å
S ×4 at 0.3229 0.9548 0.2094; neighbours 1 V at 2.28 Å, 1 Cu at 2.35 Å, 1 Mg at 2.44 Å, 4 K at 3.16–3.57 Å
S ×4 at 0.3215 0.0882 0.6918; neighbours 1 V at 2.27 Å, 1 Cu at 2.40 Å, 1 Mg at 2.41 Å, 4 K at 3.26–3.60 Å
Volume 403.1 Å³ per formula unit, formation energy -1805 kJ/mol

K2MgCu4V2S8
Space group P1 (No. 1), 17 atoms in the conventional cell
Cell: a = 5.490 Å, b = 7.336 Å, c = 9.481 Å, α = 87.01 °, β = 75.47 °, γ = 84.23 °
K ×1 at 0.9905 0.2977 0.5969; neighbours 8 S at 3.20–3.88 Å
K ×1 at 0.5342 0.7574 0.3526; neighbours 7 S at 3.30–3.65 Å
Mg ×1 at 0.3867 0.1894 0.9368; neighbours 4 S at 2.45–2.55 Å
V ×1 at 0.8890 0.2500 0.2255; neighbours 4 S at 2.17–2.30 Å
V ×1 at 0.0777 0.7462 0.7688; neighbours 4 S at 2.16–2.29 Å
Cu ×1 at 0.0243 0.5193 0.0129; neighbours 4 S at 2.28–2.39 Å
Cu ×1 at 0.9696 0.0107 0.9706; neighbours 4 S at 2.24–2.44 Å
Cu ×1 at 0.3927 0.2557 0.2238; neighbours 4 S at 2.28–2.39 Å
Cu ×1 at 0.5826 0.7378 0.7744; neighbours 4 S at 2.31–2.36 Å
S ×1 at 0.3389 0.4902 0.7954; neighbours 1 V at 2.29 Å, 2 Cu at 2.33 Å, 1 Mg at 2.55 Å, 2 K at 3.44–3.77 Å
S ×1 at 0.0831 0.4964 0.2428; neighbours 1 V at 2.22 Å, 2 Cu at 2.28–2.31 Å, 3 K at 3.36–3.65 Å
S ×1 at 0.5810 0.1973 0.4124; neighbours 1 V at 2.17 Å, 1 Cu at 2.28 Å, 3 K at 3.30–3.35 Å
S ×1 at 0.9320 0.7386 0.5782; neighbours 1 V at 2.16 Å, 1 Cu at 2.31 Å, 3 K at 3.22–3.47 Å
S ×1 at 0.7422 0.2899 0.0177; neighbours 3 Cu at 2.29–2.39 Å, 1 V at 2.30 Å, 1 Mg at 2.46 Å, 1 K at 3.88 Å
S ×1 at 0.7556 0.7661 0.9697; neighbours 3 Cu at 2.24–2.31 Å, 1 V at 2.25 Å, 1 K at 3.53 Å
S ×1 at 0.2987 0.9957 0.7560; neighbours 1 V at 2.28 Å, 2 Cu at 2.36 Å, 1 Mg at 2.45 Å, 1 K at 3.20 Å
S ×1 at 0.1877 0.0115 0.1655; neighbours 1 V at 2.27 Å, 2 Cu at 2.37–2.44 Å, 1 Mg at 2.53 Å, 1 K at 3.30 Å
Volume 367.6 Å³ per formula unit, formation energy -1446 kJ/mol

KCu3MnSe4
Space group P-43m (No. 215), 9 atoms in the conventional cell
Cell: a = 6.008 Å
K ×1 at 0.5000 0.5000 0.5000; neighbours 4 Se at 2.89 Å
Mn ×1 at 0.0000 0.0000 0.0000; neighbours 4 Se at 2.31 Å
Cu ×3 at 0.0000 0.5000 0.0000; neighbours 4 Se at 2.52 Å
Se ×4 at 0.2218 0.2218 0.2218; neighbours 1 Mn at 2.31 Å, 3 Cu at 2.52 Å, 1 K at 2.89 Å
Volume 216.9 Å³ per formula unit, formation energy -385 kJ/mol

K2Cu2Mo3O12
Space group P2_1/c (No. 14), 76 atoms in the conventional cell
Cell: a = 6.816 Å, b = 9.059 Å, c = 20.382 Å, β = 107.55 °
K ×4 at 0.6939 0.5230 0.8992; neighbours 7 O at 2.68–3.22 Å
K ×4 at 0.1082 0.6205 0.7899; neighbours 7 O at 2.60–3.26 Å
Cu ×4 at 0.5670 0.9056 0.9412; neighbours 5 O at 1.94–2.18 Å
Cu ×4 at 0.2347 0.6345 0.6358; neighbours 6 O at 1.92–2.41 Å
Mo ×4 at 0.6989 0.7141 0.6019; neighbours 4 O at 1.72–1.83 Å
Mo ×4 at 0.5559 0.8241 0.7749; neighbours 4 O at 1.73–1.80 Å
Mo ×4 at 0.0875 0.8232 0.9672; neighbours 4 O at 1.72–1.80 Å
O ×4 at 0.5165 0.2705 0.6517; neighbours 1 Mo at 1.78 Å, 1 Cu at 2.18 Å, 2 K at 2.69–2.82 Å
O ×4 at 0.6861 0.9992 0.7880; neighbours 1 Mo at 1.80 Å, 1 Cu at 1.92 Å, 1 K at 2.65 Å
O ×4 at 0.6676 0.3282 0.7970; neighbours 1 Mo at 1.77 Å, 1 Cu at 2.20 Å, 2 K at 2.69–3.26 Å
O ×4 at 0.7221 0.6895 0.7625; neighbours 1 Mo at 1.73 Å, 2 K at 2.60–3.22 Å
O ×4 at 0.9496 0.6484 0.6426; neighbours 1 Mo at 1.76 Å, 1 Cu at 1.99 Å, 1 K at 2.88 Å
O ×4 at 0.1509 0.7532 0.5514; neighbours 1 Mo at 1.78 Å, 1 Cu at 1.96 Å, 1 K at 2.73 Å
O ×4 at 0.0441 0.6725 0.9135; neighbours 1 Mo at 1.72 Å, 2 K at 2.68–2.72 Å
O ×4 at 0.6741 0.8845 0.6361; neighbours 1 Mo at 1.72 Å, 2 K at 2.70–2.77 Å
O ×4 at 0.7027 0.4250 0.5455; neighbours 1 Mo at 1.78 Å, 1 Cu at 1.94 Å
O ×4 at 0.4979 0.5919 0.6133; neighbours 1 Mo at 1.83 Å, 2 Cu at 2.00–2.02 Å
O ×4 at 0.6537 0.7471 0.5122; neighbours 1 Mo at 1.79 Å, 1 Cu at 1.96 Å, 1 K at 3.18 Å
O ×4 at 0.8559 0.9320 0.9440; neighbours 1 Mo at 1.80 Å, 2 Cu at 1.97–2.41 Å
Volume 300.0 Å³ per formula unit, formation energy -3364 kJ/mol